Crystal structures (computed, from a machine-learned potential, ±0.03 eV per atom)

Fe5P3O13
Space group P2_1/m (No. 11), 42 atoms in the conventional cell
Cell: a = 8.401 Å, b = 6.203 Å, c = 9.680 Å, β = 95.29 °
Fe ×4 at 0.6093 0.0024 0.2662; neighbours 6 O at 2.00–2.23 Å
Fe ×2 at 0.3465 0.7500 0.4114; neighbours 5 O at 1.98–2.24 Å
Fe ×2 at 0.2676 0.7500 0.0623; neighbours 5 O at 1.91–2.47 Å
Fe ×2 at 0.0888 0.7500 0.6200; neighbours 5 O at 1.89–2.04 Å
P ×2 at 0.9790 0.7500 0.2823; neighbours 4 O at 1.49–1.56 Å
P ×2 at 0.6134 0.7500 0.9839; neighbours 4 O at 1.50–1.60 Å
P ×2 at 0.6828 0.7500 0.5847; neighbours 4 O at 1.51–1.55 Å
O ×4 at 0.8732 0.9555 0.2883; neighbours 1 P at 1.56 Å, 2 Fe at 2.04–2.23 Å
O ×4 at 0.7118 0.9490 0.9713; neighbours 1 P at 1.50 Å, 1 Fe at 1.91 Å
O ×4 at 0.6209 0.9521 0.6544; neighbours 1 P at 1.54 Å, 2 Fe at 1.98–2.16 Å
O ×2 at 0.6145 0.7500 0.4299; neighbours 1 P at 1.55 Å, 3 Fe at 2.23–2.24 Å
O ×2 at 0.5467 0.7500 0.1333; neighbours 1 P at 1.60 Å, 3 Fe at 2.06–2.38 Å
O ×2 at 0.0975 0.7500 0.4158; neighbours 1 P at 1.56 Å, 2 Fe at 1.98–2.10 Å
O ×2 at 0.0720 0.7500 0.1578; neighbours 1 P at 1.49 Å, 1 Fe at 1.96 Å
O ×2 at 0.3136 0.7500 0.6139; neighbours 4 Fe at 1.89–2.01 Å
O ×2 at 0.4586 0.7500 0.8826; neighbours 1 P at 1.55 Å, 3 Fe at 2.15–2.47 Å
O ×2 at 0.8634 0.7500 0.5979; neighbours 1 P at 1.51 Å, 1 Fe at 1.89 Å
Volume 251.2 Å³ per formula unit, formation energy -43.61 eV per formula unit

FePO4
Space group Pna2_1 (No. 33), 24 atoms in the conventional cell
Cell: a = 10.077 Å, b = 8.296 Å, c = 5.223 Å
Fe ×4 at 0.6774 0.4591 0.9957; neighbours 4 O at 1.85 Å
P ×4 at 0.3766 0.3320 0.9963; neighbours 4 O at 1.52 Å
O ×4 at 0.8145 0.0372 0.8277; neighbours 1 P at 1.53 Å, 1 Fe at 1.85 Å
O ×4 at 0.3246 0.1660 0.9214; neighbours 1 P at 1.52 Å, 1 Fe at 1.85 Å
O ×4 at 0.0272 0.1689 0.9616; neighbours 1 P at 1.53 Å, 1 Fe at 1.86 Å
O ×4 at 0.3394 0.3666 0.2751; neighbours 1 P at 1.53 Å, 1 Fe at 1.86 Å
Volume 109.2 Å³ per formula unit, formation energy -12.94 eV per formula unit

FePO4
Space group Pca2_1 (No. 29), 48 atoms in the conventional cell
Cell: a = 10.259 Å, b = 5.108 Å, c = 14.290 Å
Fe ×4 at 0.5230 0.5914 0.7520; neighbours 4 O at 1.85 Å
Fe ×4 at 0.7213 0.0596 0.0009; neighbours 4 O at 1.85 Å
P ×4 at 0.5348 0.9043 0.3763; neighbours 4 O at 1.53 Å
P ×4 at 0.7253 0.5510 0.1279; neighbours 4 O at 1.53 Å
O ×4 at 0.4780 0.3874 0.8539; neighbours 1 P at 1.53 Å, 1 Fe at 1.85 Å
O ×4 at 0.5491 0.0317 0.9617; neighbours 1 P at 1.53 Å, 1 Fe at 1.86 Å
O ×4 at 0.5088 0.9381 0.7908; neighbours 1 P at 1.53 Å, 1 Fe at 1.86 Å
O ×4 at 0.5845 0.4775 0.1507; neighbours 1 P at 1.53 Å, 1 Fe at 1.85 Å
O ×4 at 0.6768 0.9671 0.3991; neighbours 1 P at 1.53 Å, 1 Fe at 1.85 Å
O ×4 at 0.7311 0.3908 0.5428; neighbours 1 P at 1.53 Å, 1 Fe at 1.86 Å
O ×4 at 0.6896 0.4965 0.7135; neighbours 1 P at 1.53 Å, 1 Fe at 1.86 Å
O ×4 at 0.7370 0.8416 0.1039; neighbours 1 P at 1.53 Å, 1 Fe at 1.85 Å
Volume 93.6 Å³ per formula unit, formation energy -13.02 eV per formula unit